# Relaxed crystal structures (computed, ±0.03 eV per atom)

Ca2CuTaO6
Space group P2_1/m (No. 11), 20 atoms in the conventional cell
Cell: a = 5.518 Å, b = 7.465 Å, c = 5.790 Å, β = 98.91 °
Ca ×2 at 0.4655 0.7500 0.4441; neighbours 8 O at 2.36–2.78 Å
Ca ×2 at 0.9928 0.7500 0.9259; neighbours 8 O at 2.32–2.74 Å
Ta ×2 at 0.5000 0.0000 0.0000; neighbours 6 O at 1.94–2.01 Å
Cu ×2 at 0.0000 0.0000 0.5000; neighbours 4 O at 1.85–1.96 Å
O ×4 at 0.7075 0.4502 0.3097; neighbours 1 Cu at 1.85 Å, 1 Ta at 2.01 Å, 3 Ca at 2.37–2.78 Å
O ×4 at 0.2294 0.5466 0.1694; neighbours 1 Ta at 1.94 Å, 3 Ca at 2.33–2.55 Å
O ×2 at 0.3955 0.2500 0.9653; neighbours 2 Ta at 1.95 Å, 2 Ca at 2.32–2.60 Å
O ×2 at 0.8973 0.7500 0.5204; neighbours 2 Cu at 1.96 Å, 2 Ca at 2.33–2.36 Å
Volume 117.8 Å³ per formula unit, formation energy -26.08 eV per formula unit

---

CaCuTa2O7
Space group P2/c (No. 13), 66 atoms in the conventional cell
Cell: a = 9.881 Å, b = 8.832 Å, c = 11.105 Å, β = 99.25 °
Ca ×4 at 0.3418 0.5473 0.4082; neighbours 6 O at 2.21–2.52 Å
Ca ×2 at 0.0000 0.0629 0.2500; neighbours 6 O at 2.20–2.34 Å
Ta ×4 at 0.3135 0.7934 0.6918; neighbours 6 O at 1.79–2.47 Å
Ta ×4 at 0.3289 0.2225 0.6156; neighbours 4 O at 1.83–1.87 Å
Ta ×4 at 0.9570 0.7152 0.0293; neighbours 5 O at 1.79–2.19 Å
Cu ×4 at 0.7092 0.0846 0.5923; neighbours 5 O at 1.91–2.35 Å
Cu ×2 at 0.0000 0.5820 0.7500; neighbours 4 O at 1.92–1.98 Å
O ×4 at 0.2652 0.2566 0.0154; neighbours 1 Cu at 1.98 Å, 2 Ta at 1.99–2.19 Å, 1 Ca at 2.30 Å
O ×4 at 0.6524 0.2268 0.7157; neighbours 1 Ta at 1.85 Å, 1 Cu at 2.00 Å, 1 Ca at 2.43 Å
O ×2 at 0.5000 0.1588 0.2500; neighbours 2 Ta at 1.90 Å
O ×4 at 0.0515 0.1073 0.8947; neighbours 1 Ta at 1.79 Å, 1 Ca at 2.20 Å, 1 Cu at 2.35 Å
O ×4 at 0.5647 0.6440 0.4546; neighbours 1 Ta at 1.83 Å, 2 Ca at 2.34–2.36 Å
O ×4 at 0.2385 0.0797 0.2983; neighbours 1 Ta at 1.87 Å, 1 Cu at 1.91 Å, 1 Ca at 2.34 Å
O ×4 at 0.1547 0.7009 0.0552; neighbours 2 Ta at 1.87–1.93 Å
O ×4 at 0.0699 0.2649 0.1451; neighbours 2 Ta at 1.92–2.43 Å, 1 Cu at 1.98 Å, 1 Ca at 2.30 Å
O ×4 at 0.9167 0.5473 0.1194; neighbours 1 Ta at 1.87 Å, 1 Cu at 1.92 Å, 1 Ca at 2.52 Å
O ×4 at 0.6656 0.0212 0.9331; neighbours 2 Ta at 1.86–2.47 Å, 1 Cu at 1.98 Å
O ×4 at 0.6817 0.6037 0.7520; neighbours 1 Ta at 1.79 Å, 1 Ca at 2.21 Å
Volume 159.4 Å³ per formula unit, formation energy -29.32 eV per formula unit

---

CaCu2Te2O8
Space group P-1 (No. 2), 52 atoms in the conventional cell
Cell: a = 6.575 Å, b = 8.869 Å, c = 12.373 Å, α = 92.58 °, β = 93.63 °, γ = 91.15 °
Ca ×2 at 0.8808 0.1562 0.9538; neighbours 6 O at 2.25–2.45 Å
Ca ×2 at 0.1597 0.6550 0.5188; neighbours 7 O at 2.25–2.63 Å
Cu ×2 at 0.3642 0.1978 0.1055; neighbours 3 O at 1.87–1.94 Å
Cu ×2 at 0.5568 0.0602 0.3561; neighbours 5 O at 1.90–2.26 Å
Cu ×2 at 0.3266 0.2991 0.6068; neighbours 4 O at 1.89–2.18 Å
Cu ×2 at 0.5819 0.4382 0.8769; neighbours 4 O at 1.88–2.02 Å
Te ×2 at 0.9080 0.4722 0.1613; neighbours 4 O at 1.80–1.84 Å
Te ×2 at 0.9283 0.0247 0.6524; neighbours 4 O at 1.80–1.82 Å
Te ×2 at 0.3359 0.1224 0.8460; neighbours 4 O at 1.87–2.06 Å
Te ×2 at 0.6791 0.6182 0.6564; neighbours 4 O at 1.86–2.15 Å
O ×2 at 0.0169 0.2116 0.6200; neighbours 1 Te at 1.82 Å, 1 Cu at 2.18 Å, 1 Ca at 2.38 Å
O ×2 at 0.2995 0.0285 0.4324; neighbours 1 Te at 1.81 Å, 1 Cu at 2.01 Å
O ×2 at 0.8024 0.6023 0.5116; neighbours 1 Cu at 1.90 Å, 1 Te at 2.01 Å, 2 Ca at 2.32–2.38 Å
O ×2 at 0.2301 0.0764 0.9938; neighbours 1 Cu at 1.88 Å, 1 Te at 2.05 Å, 2 Ca at 2.31–2.44 Å
O ×2 at 0.9825 0.2881 0.1124; neighbours 1 Te at 1.80 Å, 1 Ca at 2.29 Å
O ×2 at 0.8751 0.1081 0.3802; neighbours 1 Te at 1.82 Å, 1 Cu at 2.13 Å, 1 Ca at 2.42 Å
O ×2 at 0.4305 0.9266 0.8257; neighbours 1 Te at 1.87 Å, 2 Cu at 1.94–2.26 Å
O ×2 at 0.4125 0.5809 0.3699; neighbours 1 Te at 1.86 Å, 1 Cu at 2.00 Å, 1 Ca at 2.63 Å
O ×2 at 0.5632 0.8543 0.3070; neighbours 2 Cu at 1.89 Å, 1 Te at 2.06 Å
O ×2 at 0.4431 0.3744 0.1868; neighbours 2 Cu at 1.87 Å, 1 Te at 2.15 Å
O ×2 at 0.1333 0.5127 0.6961; neighbours 1 Te at 1.80 Å, 1 Ca at 2.59 Å
O ×2 at 0.5397 0.2700 0.3973; neighbours 1 Te at 1.87 Å, 1 Cu at 1.91 Å, 1 Ca at 2.25 Å
O ×2 at 0.5594 0.2298 0.9171; neighbours 1 Te at 1.88 Å, 1 Cu at 1.94 Å, 1 Ca at 2.25 Å
O ×2 at 0.8817 0.0096 0.7933; neighbours 1 Te at 1.80 Å, 1 Ca at 2.32 Å
O ×2 at 0.2985 0.4516 0.9248; neighbours 1 Te at 1.83 Å, 1 Cu at 1.99 Å
O ×2 at 0.8815 0.3977 0.8655; neighbours 1 Te at 1.84 Å, 1 Cu at 2.02 Å, 1 Ca at 2.45 Å
Volume 179.8 Å³ per formula unit, formation energy -17.12 eV per formula unit

---

Ca4Cu5Te3O18
Space group P-1 (No. 2), 60 atoms in the conventional cell
Cell: a = 8.878 Å, b = 9.019 Å, c = 10.356 Å, α = 81.42 °, β = 81.84 °, γ = 62.96 °
Ca ×2 at 0.3620 0.0620 0.6347; neighbours 7 O at 2.22–3.14 Å
Ca ×2 at 0.3645 0.6864 0.4968; neighbours 7 O at 2.20–2.94 Å
Ca ×2 at 0.9316 0.6583 0.8672; neighbours 8 O at 2.24–3.14 Å
Ca ×2 at 0.3195 0.6416 0.0005; neighbours 6 O at 2.19–2.49 Å
Cu ×2 at 0.3169 0.9377 0.2088; neighbours 5 O at 1.96–2.27 Å
Cu ×2 at 0.9605 0.3335 0.7336; neighbours 4 O at 1.97–2.03 Å
Cu ×2 at 0.1289 0.5361 0.5611; neighbours 5 O at 1.94–2.18 Å
Cu ×2 at 0.5367 0.1227 0.0720; neighbours 5 O at 1.98–2.17 Å
Cu ×2 at 0.8504 0.1369 0.2548; neighbours 5 O at 1.88–2.30 Å
Te ×2 at 0.6681 0.6473 0.1983; neighbours 6 O at 1.85–2.01 Å
Te ×1 at 0.0000 0.0000 0.5000; neighbours 6 O at 1.91–1.95 Å
Te ×1 at 0.0000 0.0000 0.0000; neighbours 6 O at 1.91–1.97 Å
Te ×2 at 0.6428 0.6628 0.6980; neighbours 6 O at 1.85–2.03 Å
O ×2 at 0.8519 0.5888 0.0734; neighbours 1 Te at 1.85 Å, 2 Ca at 2.24 Å
O ×2 at 0.2361 0.9247 0.0400; neighbours 1 Te at 1.97 Å, 2 Cu at 2.02–2.07 Å, 1 Ca at 2.40 Å
O ×2 at 0.4103 0.7744 0.7958; neighbours 2 Cu at 1.98–2.19 Å, 1 Te at 2.03 Å, 2 Ca at 2.49–2.76 Å
O ×2 at 0.9104 0.9542 0.6767; neighbours 1 Te at 1.95 Å, 2 Cu at 2.07 Å, 1 Ca at 3.02 Å
O ×2 at 0.0809 0.7687 0.4652; neighbours 1 Te at 1.95 Å, 1 Cu at 2.06 Å, 1 Ca at 2.34 Å
O ×2 at 0.0442 0.1109 0.8380; neighbours 1 Te at 1.91 Å, 2 Cu at 1.99–2.30 Å
O ×2 at 0.5839 0.5291 0.6168; neighbours 1 Te at 1.85 Å, 2 Ca at 2.24–2.26 Å
O ×2 at 0.9288 0.1972 0.0860; neighbours 1 Cu at 1.88 Å, 1 Te at 1.91 Å, 2 Ca at 2.24–2.30 Å
O ×2 at 0.1892 0.3194 0.6851; neighbours 2 Cu at 1.97–2.06 Å, 1 Te at 2.01 Å, 1 Ca at 2.22 Å
O ×2 at 0.4875 0.7729 0.3234; neighbours 1 Te at 1.93 Å, 1 Cu at 1.96 Å, 2 Ca at 2.20–2.52 Å
O ×2 at 0.5492 0.8746 0.1017; neighbours 1 Te at 2.01 Å, 3 Cu at 2.04–2.17 Å, 1 Ca at 3.14 Å
O ×2 at 0.2408 0.5064 0.1678; neighbours 1 Te at 1.92 Å, 1 Cu at 1.97 Å, 2 Ca at 2.19–2.66 Å
O ×2 at 0.1233 0.4528 0.3891; neighbours 1 Te at 2.00 Å, 3 Cu at 2.03–2.18 Å, 1 Ca at 3.14 Å
O ×2 at 0.2314 0.5717 0.7001; neighbours 1 Cu at 1.94 Å, 1 Te at 1.96 Å, 2 Ca at 2.58–2.81 Å
O ×2 at 0.5780 0.8318 0.5624; neighbours 1 Te at 1.85 Å, 3 Ca at 2.22–2.94 Å
O ×2 at 0.7925 0.0607 0.4250; neighbours 1 Cu at 1.88 Å, 1 Te at 1.91 Å, 2 Ca at 2.27–2.31 Å
O ×2 at 0.5420 0.5839 0.1101; neighbours 1 Te at 1.86 Å, 2 Ca at 2.23 Å
O ×2 at 0.3314 0.1842 0.1979; neighbours 1 Te at 1.98 Å, 2 Cu at 1.99–2.27 Å, 1 Ca at 2.25 Å
Volume 363.9 Å³ per formula unit, formation energy -49.14 eV per formula unit

---

CaCu3Ti4O12
Space group Cm (No. 8), 40 atoms in the conventional cell
Cell: a = 10.724 Å, b = 7.314 Å, c = 7.633 Å, β = 134.54 °
Ca ×2 at 0.9981 0.0000 0.9963; neighbours 8 O at 2.23–2.52 Å
Ti ×4 at 0.7569 0.7380 0.5225; neighbours 6 O at 1.75–2.29 Å
Ti ×4 at 0.7458 0.7580 0.0065; neighbours 6 O at 1.80–2.16 Å
Cu ×2 at 0.4972 0.0000 0.4842; neighbours 4 O at 1.99–2.04 Å
Cu ×2 at 0.5399 0.0000 0.1326; neighbours 5 O at 2.00–2.40 Å
Cu ×2 at 0.5013 0.5000 0.5933; neighbours 4 O at 1.94–2.10 Å
O ×4 at 0.4981 0.8182 0.2909; neighbours 2 Cu at 1.99–2.05 Å, 2 Ti at 2.03–2.07 Å
O ×4 at 0.8094 0.2814 0.7965; neighbours 2 Ti at 1.75–2.16 Å, 1 Ca at 2.52 Å
O ×2 at 0.8060 0.0000 0.5623; neighbours 2 Cu at 1.94–2.40 Å, 2 Ti at 1.95 Å, 1 Ca at 2.38 Å
O ×2 at 0.6957 0.5000 0.9604; neighbours 2 Ti at 1.93 Å, 1 Cu at 2.00 Å, 1 Ca at 2.32 Å
O ×4 at 0.6718 0.2076 0.1556; neighbours 2 Ti at 1.80–2.29 Å, 1 Cu at 2.00 Å, 1 Ca at 2.52 Å
O ×2 at 0.6983 0.5000 0.4087; neighbours 2 Ti at 1.85 Å, 1 Ca at 2.24 Å
O ×2 at 0.8017 0.0000 0.0188; neighbours 2 Ti at 1.85 Å, 1 Ca at 2.23 Å
O ×4 at 0.4985 0.7798 0.6498; neighbours 2 Ti at 2.04–2.08 Å, 2 Cu at 2.04–2.10 Å
Volume 213.4 Å³ per formula unit, formation energy -49.35 eV per formula unit

---

CaCu3Ti4O12
Space group Im-3 (No. 204), 40 atoms in the conventional cell
Cell: a = 7.363 Å
Ca ×2 at 0.5000 0.5000 0.5000; neighbours 12 O at 2.59 Å
Ti ×8 at 0.7500 0.2500 0.2500; neighbours 6 O at 1.95 Å
Cu ×6 at 0.5000 0.0000 0.0000; neighbours 4 O at 1.96 Å
O ×24 at 0.3026 0.0000 0.1789; neighbours 2 Ti at 1.95 Å, 1 Cu at 1.96 Å, 1 Ca at 2.59 Å
Volume 199.6 Å³ per formula unit, formation energy -52.03 eV per formula unit